Bond lengths by coordination number (calculated)

bond,neighbours,"average length, median (Å)","average length, middle 80% (Å)",crystals,example
Cr–N,4,1.84,1.75–1.97,66,SrCr7N10
Mo–N,4,1.87,1.84–1.91,39,LiBa5Mo2N7Cl2
W–N,4,1.87,1.85–1.89,45,Ca51W12N56O3

* * *

Crystal structures (±1.2 kcal/mol per atom)

### CrN2
Space group P1 (No. 1), 72 atoms in the conventional cell
Cell: a = 7.769 Å, b = 11.829 Å, c = 12.388 Å, α = 114.84 °, β = 90.21 °, γ = 90.25 °
Cr: neighbours 4 to 6 N at 1.60–2.57 Å, 0 to 2 Cr at 2.52–2.61 Å
N: neighbours 0 to 3 Cr at 1.60–2.57 Å, 0 to 1 N at 1.10–1.30 Å
Volume 43.0 Å³ per formula unit, formation energy 25 kcal/mol

### La4AsBrO8
Space group P4_2/m (No. 84), 56 atoms in the conventional cell
Cell: a = 8.406 Å, c = 13.514 Å
La ×8; neighbours 6 O at 2.35–2.60 Å, 1 Br at 3.42 Å
La ×8; neighbours 7 O at 2.35–3.20 Å, 1 Br at 3.45 Å
As ×4; neighbours 4 O at 1.67–1.70 Å
Br ×4; neighbours 4 La at 3.42–3.45 Å
O ×4; neighbours 1 As at 1.70 Å, 2 La at 2.50 Å
O ×8; neighbours 4 La at 2.35–2.43 Å
O ×4; neighbours 1 As at 1.69 Å, 2 La at 2.51 Å
O ×4; neighbours 4 La at 2.36–2.42 Å
O ×8; neighbours 1 As at 1.67 Å, 3 La at 2.60–3.20 Å
O ×2; neighbours 4 La at 2.35 Å
O ×2; neighbours 4 La at 2.43 Å
Volume 238.7 Å³ per formula unit, formation energy -1048 kcal/mol

* * *

MnCrN2 polymorphs (±7 meV/atom)

A) Pna2_1, 46.5 Å³ per formula unit, relative energy 45 meV/atom; a = 5.548 Å, b = 6.460 Å, c = 5.193 Å
   Mn (0.089, 0.878, 0.989): 4 N at 2.06–2.09 Å
   Cr (0.076, 0.373, 0.992): 4 N at 1.85 Å
   N (0.101, 0.858, 0.391): 2 Cr at 1.86 Å, 2 Mn at 2.07–2.09 Å
   N (0.063, 0.392, 0.350): 2 Cr at 1.85 Å, 2 Mn at 2.06 Å

B) R3m, 34.5 Å³ per formula unit, relative energy 0 meV/atom; a = 2.795 Å, c = 15.303 Å
   Mn (0.333, 0.667, 0.748): 6 N at 2.06–2.11 Å, 1 Cr at 2.59 Å, 6 Mn at 2.80 Å
   Cr (0.667, 0.333, 0.584): 6 N at 2.03 Å, 1 Mn at 2.59 Å
   N (0.000, 0.000, 0.503): 3 Cr at 2.03 Å, 3 Mn at 2.11 Å
   N (0.000, 0.000, 0.664): 3 Cr at 2.03 Å, 3 Mn at 2.06 Å

* * *

Crystal structures (±0.05 eV per atom)

### CrN2
Space group P1 (No. 1), 12 atoms in the conventional cell
Cell: a = 5.058 Å, b = 5.259 Å, c = 6.659 Å, α = 91.11 °, β = 92.92 °, γ = 108.36 °
Cr ×1 at 0.2148 0.1352 0.8920; neighbours 5 N at 1.64–2.04 Å
Cr ×1 at 0.3249 0.9233 0.4528; neighbours 4 N at 1.66–1.86 Å
Cr ×1 at 0.5233 0.7236 0.8359; neighbours 4 N at 1.57–1.84 Å
Cr ×1 at 0.7977 0.4293 0.1927; neighbours 4 N at 1.61–1.93 Å
N ×1 at 0.2226 0.1343 0.6420; neighbours 2 Cr at 1.67–1.86 Å
N ×1 at 0.4587 0.7056 0.5600; neighbours 2 Cr at 1.66–1.84 Å
N ×1 at 0.0209 0.7344 0.3155; neighbours 2 Cr at 1.75–1.80 Å
N ×1 at 0.8321 0.9173 0.8699; neighbours 2 Cr at 1.57–1.91 Å
N ×1 at 0.0086 0.3171 0.0718; neighbours 2 Cr at 1.61–2.04 Å
N ×1 at 0.5363 0.4526 0.9789; neighbours 3 Cr at 1.75–1.98 Å
N ×1 at 0.3415 0.9086 0.9852; neighbours 2 Cr at 1.64–1.84 Å
N ×1 at 0.5833 0.1785 0.3371; neighbours 2 Cr at 1.76 Å
Volume 41.9 Å³ per formula unit, formation energy 1.64 eV per formula unit

---

### CrN2
Space group P1 (No. 1), 84 atoms in the conventional cell
Cell: a = 7.876 Å, b = 10.417 Å, c = 13.504 Å, α = 103.57 °, β = 97.17 °, γ = 99.25 °
Cr: neighbours 4 to 6 N at 1.60–2.41 Å, 0 to 3 Cr at 2.45–2.61 Å
N: neighbours 0 to 5 Cr at 1.60–2.41 Å, 0 to 1 N at 1.10–1.26 Å
Volume 37.4 Å³ per formula unit, formation energy 0.51 eV per formula unit

---

### CrN2
Space group Pm (No. 6), 12 atoms in the conventional cell
Cell: a = 3.783 Å, b = 3.779 Å, c = 9.274 Å, β = 91.30 °
Cr ×1 at 0.8446 0.0000 0.6939; neighbours 5 N at 1.93–2.00 Å
Cr ×1 at 0.8218 0.0000 0.3073; neighbours 5 N at 1.65–2.02 Å
Cr ×1 at 0.3635 0.5000 0.1870; neighbours 6 N at 1.73–2.38 Å
Cr ×1 at 0.3423 0.5000 0.8189; neighbours 6 N at 1.68–2.39 Å
N ×1 at 0.3260 0.0000 0.2395; neighbours 4 Cr at 1.96–2.02 Å
N ×1 at 0.3443 0.0000 0.7608; neighbours 4 Cr at 1.97–2.00 Å
N ×1 at 0.3531 0.5000 1.0000; neighbours 2 Cr at 1.68–1.73 Å
N ×1 at 0.3325 0.5000 0.5610; neighbours 1 N at 1.09 Å, 1 Cr at 2.39 Å
N ×1 at 0.3423 0.5000 0.4433; neighbours 1 N at 1.09 Å, 1 Cr at 2.38 Å
N ×1 at 0.8357 0.0000 0.4853; neighbours 2 Cr at 1.65–1.93 Å
N ×1 at 0.8468 0.5000 0.2421; neighbours 4 Cr at 1.89–2.03 Å
N ×1 at 0.8409 0.5000 0.7609; neighbours 4 Cr at 1.96–1.99 Å
Volume 33.1 Å³ per formula unit, formation energy 0.46 eV per formula unit

---

### CrN2
Space group P1 (No. 1), 12 atoms in the conventional cell
Cell: a = 4.294 Å, b = 4.409 Å, c = 8.834 Å, α = 101.90 °, β = 103.16 °, γ = 91.01 °
Cr ×1 at 0.6921 0.4521 0.3775; neighbours 4 N at 1.68–1.84 Å
Cr ×1 at 0.8179 0.0603 0.6252; neighbours 4 N at 1.69–1.81 Å
Cr ×1 at 0.4359 0.1675 0.8768; neighbours 4 N at 1.67–1.85 Å
Cr ×1 at 0.0597 0.3234 0.1225; neighbours 4 N at 1.67–1.86 Å
N ×1 at 0.6302 0.9077 0.7433; neighbours 2 Cr at 1.69–1.82 Å
N ×1 at 0.1468 0.3182 0.7564; neighbours 2 Cr at 1.68–1.81 Å
N ×1 at 0.8846 0.1800 0.2452; neighbours 2 Cr at 1.67–1.84 Å
N ×1 at 0.3925 0.5831 0.2543; neighbours 2 Cr at 1.68–1.83 Å
N ×1 at 0.5469 0.2543 0.4937; neighbours 2 Cr at 1.69–1.81 Å
N ×1 at 0.9522 0.7698 0.5053; neighbours 2 Cr at 1.69–1.79 Å
N ×1 at 0.2259 0.0373 0.0154; neighbours 2 Cr at 1.69–1.85 Å
N ×1 at 0.7153 0.4463 0.9846; neighbours 2 Cr at 1.67–1.86 Å
Volume 39.7 Å³ per formula unit, formation energy 1.84 eV per formula unit

* * *

Bond lengths by coordination number

- Cr–N: neighbours 2, average length, median 1.84 Å, average length, middle 80% 1.79–1.93 Å, crystals 5, example Ba2CrN2
- Cr–N: neighbours 3, average length, median 1.82 Å, average length, middle 80% 1.73–1.98 Å, crystals 29, example Ca3CrN3
- Cr–N: neighbours 4, average length, median 1.84 Å, average length, middle 80% 1.75–1.97 Å, crystals 66, example CrTi2N3
- Cr–N: neighbours 5, average length, median 1.99 Å, average length, middle 80% 1.82–2.13 Å, crystals 13, example CrNbN3
- Cr–N: neighbours 6, average length, median 2.07 Å, average length, middle 80% 2.01–2.08 Å, crystals 27, example NiCrN2

* * *

CrFe2N3 polymorphs (±4 kJ/mol)

a) C2/c, 58.3 Å³ per formula unit, energy above the lowest 90.5 kJ/mol
   Cr: 4 N at 1.80–1.92 Å, 4 Fe at 2.53–2.58 Å
   Fe: 5 N at 1.90–2.65 Å, 2 Cr at 2.53–2.58 Å
   Fe: 5 N at 1.99–2.05 Å, 2 Cr at 2.55–2.58 Å
   N: 2 Cr at 1.85 Å, 2 Fe at 2.05 Å
   N: 1 Cr at 1.92 Å, 4 Fe at 1.95–2.01 Å
   N: 1 Cr at 1.80 Å, 3 Fe at 1.90–2.02 Å
   N: 2 Cr at 1.83 Å, 4 Fe at 2.05–2.65 Å

b) Cmc2_1, 65.6 Å³ per formula unit, energy above the lowest 0.0 kJ/mol
   Cr: 4 N at 1.84–1.89 Å
   Fe: 4 N at 1.95–1.97 Å
   N: 1 Cr at 1.84 Å, 3 Fe at 1.95 Å
   N: 2 Cr at 1.87–1.89 Å, 2 Fe at 1.97 Å